## Crystal structures (calculated, machine-learned potential, ±3 kJ/mol per atom)

CoCu2O6
Space group P-31m (No. 162), 9 atoms in the conventional cell
Cell: a = 4.958 Å, c = 4.099 Å
Co ×1 at 0.0000 0.0000 0.0000
Cu ×2 at 0.6667 0.3333 0.0000
O ×6 at 0.3252 0.0000 0.7696
Volume 87.3 Å³ per formula unit, formation energy -302 kJ/mol

Co2CuO4
Space group I4_1/amd (No. 141), 28 atoms in the conventional cell, origin choice 2
Cell: a = 5.847 Å, c = 7.460 Å
Co ×8 at 0.7500 0.7500 0.7500
Cu ×4 at 0.0000 0.7500 0.1250
O ×16 at 0.5000 0.0410 0.2522
Volume 63.8 Å³ per formula unit, formation energy -802 kJ/mol
Same arrangement of atoms: CuFe2O4, CuAl2O4

## Crystal structures (±0.7 kcal/mol per atom)

Co3CuP4O16
Space group Pm (No. 6), 24 atoms in the conventional cell
Cell: a = 4.783 Å, b = 5.817 Å, c = 9.702 Å, β = 92.48 °
Co ×1 at 0.9581 0.5000 0.2696; neighbours 6 O at 1.84–2.08 Å
Co ×1 at 0.5625 0.5000 0.7891; neighbours 6 O at 1.92–2.18 Å
Co ×1 at 0.4591 0.0000 0.2268; neighbours 6 O at 1.85–2.08 Å
Cu ×1 at 0.1373 0.0000 0.6970; neighbours 4 O at 1.79–1.85 Å
P ×1 at 0.9149 0.0000 0.4003; neighbours 4 O at 1.51–1.55 Å
P ×1 at 0.6041 0.0000 0.9030; neighbours 4 O at 1.53 Å
P ×1 at 0.3810 0.5000 0.0953; neighbours 4 O at 1.51–1.56 Å
P ×1 at 0.0793 0.5000 0.5972; neighbours 4 O at 1.49–1.57 Å
O ×1 at 0.8771 0.0000 0.5561; neighbours 1 P at 1.53 Å, 1 Cu at 1.81 Å
O ×2 at 0.7539 0.7962 0.3312; neighbours 1 P at 1.55 Å, 2 Co at 2.07 Å
O ×1 at 0.7727 0.5000 0.6202; neighbours 1 P at 1.49 Å, 1 Co at 1.96 Å
O ×1 at 0.6977 0.5000 0.1237; neighbours 1 P at 1.53 Å, 1 Co at 1.84 Å
O ×2 at 0.7372 0.7859 0.8413; neighbours 1 P at 1.53 Å, 1 Co at 1.92 Å
O ×1 at 0.6351 0.0000 0.0606; neighbours 1 P at 1.53 Å, 1 Co at 1.85 Å
O ×1 at 0.3173 0.5000 0.9420; neighbours 1 P at 1.51 Å, 1 Co at 1.93 Å
O ×2 at 0.2387 0.2951 0.1684; neighbours 1 P at 1.56 Å, 2 Co at 2.07 Å
O ×1 at 0.2852 0.0000 0.8702; neighbours 1 P at 1.54 Å, 1 Cu at 1.79 Å
O ×1 at 0.2256 0.0000 0.3767; neighbours 1 P at 1.51 Å, 1 Co at 1.87 Å
O ×2 at 0.2463 0.3020 0.6730; neighbours 1 P at 1.57 Å, 1 Cu at 1.85 Å, 1 Co at 2.18 Å
O ×1 at 0.1406 0.5000 0.4443; neighbours 1 P at 1.52 Å, 1 Co at 1.87 Å
Volume 269.7 Å³ per formula unit, formation energy -1008 kcal/mol

CoCuP2O7
Space group C2 (No. 5), 22 atoms in the conventional cell
Cell: a = 6.596 Å, b = 8.221 Å, c = 4.492 Å, β = 105.98 °
Co ×2 at 0.0000 0.8942 0.0000; neighbours 6 O at 1.98–2.28 Å
Cu ×2 at 0.5000 0.0166 0.0000; neighbours 4 O at 1.99–2.01 Å
P ×4 at 0.7097 0.7136 0.4076; neighbours 4 O at 1.50–1.57 Å
O ×4 at 0.7267 0.8640 0.2159; neighbours 1 P at 1.53 Å, 1 Cu at 1.99 Å, 1 Co at 2.28 Å
O ×4 at 0.7972 0.0585 0.7697; neighbours 1 P at 1.50 Å, 1 Co at 1.98 Å
O ×4 at 0.8794 0.7038 0.7171; neighbours 1 P at 1.53 Å, 1 Cu at 2.01 Å, 1 Co at 2.04 Å
O ×2 at 0.5000 0.7439 0.5000; neighbours 2 P at 1.57 Å
Volume 117.1 Å³ per formula unit, formation energy -520 kcal/mol

Sr3Co2Cu2S2O5
Space group I4/mmm (No. 139), 28 atoms in the conventional cell
Cell: a = 3.863 Å, c = 26.404 Å
Sr ×2 at 0.5000 0.5000 0.0000; neighbours 12 O at 2.73–2.88 Å
Sr ×4 at 0.0000 0.0000 0.6404; neighbours 4 O at 2.49 Å, 4 S at 3.10 Å
Co ×4 at 0.5000 0.5000 0.5710; neighbours 5 O at 1.87–1.95 Å
Cu ×4 at 0.5000 0.0000 0.7500; neighbours 4 S at 2.40 Å
S ×4 at 0.5000 0.5000 0.6960; neighbours 4 Cu at 2.40 Å, 4 Sr at 3.10 Å
O ×8 at 0.5000 0.0000 0.5808; neighbours 2 Co at 1.95 Å, 4 Sr at 2.49–2.88 Å
O ×2 at 0.5000 0.5000 0.5000; neighbours 2 Co at 1.87 Å, 4 Sr at 2.73 Å
Volume 197.0 Å³ per formula unit, formation energy -578 kcal/mol

Sr2CoCu2O7
Space group Ima2 (No. 46), 48 atoms in the conventional cell
Cell: a = 24.331 Å, b = 5.140 Å, c = 5.111 Å
Sr ×8 at 0.6474 0.5026 0.9776; neighbours 9 O at 2.51–2.76 Å
Co ×4 at 0.7500 0.0682 0.0285; neighbours 4 O at 1.74–1.89 Å
Cu ×8 at 0.5600 0.4989 0.4785; neighbours 4 O at 1.85 Å
O ×4 at 0.7500 0.4094 0.8925; neighbours 2 Co at 1.86–1.89 Å, 2 Sr at 2.58 Å
O ×8 at 0.5751 0.7497 0.7289; neighbours 2 Cu at 1.85 Å, 2 Sr at 2.52 Å
O ×8 at 0.5761 0.2502 0.2283; neighbours 2 Cu at 1.85 Å, 2 Sr at 2.51 Å
O ×8 at 0.6815 0.9913 0.9757; neighbours 1 Co at 1.74 Å, 4 Sr at 2.65–2.76 Å
Volume 159.8 Å³ per formula unit, formation energy -389 kcal/mol